Relaxed crystal structures (calculated, ±0.05 eV per atom)

MgV4O7F5
Space group P1 (No. 1), 17 atoms in the conventional cell
Cell: a = 5.138 Å, b = 5.231 Å, c = 8.662 Å, α = 76.79 °, β = 89.38 °, γ = 62.70 °
Mg ×1 at 0.4538 0.0981 0.1547; neighbours 4 O at 1.96–2.14 Å, 2 F at 2.03 Å
V ×1 at 0.2548 0.5280 0.7547; neighbours 4 O at 1.64–2.06 Å, 2 F at 1.96–2.00 Å
V ×1 at 0.5542 0.9205 0.5287; neighbours 4 O at 1.64–2.56 Å, 2 F at 1.96–2.11 Å
V ×1 at 0.7965 0.4623 0.2617; neighbours 3 O at 1.63–1.94 Å, 3 F at 1.89–2.40 Å
V ×1 at 0.9866 0.0609 0.9904; neighbours 3 O at 1.68–2.00 Å, 3 F at 1.92–2.17 Å
O ×1 at 0.1966 0.7463 0.8738; neighbours 2 V at 1.64–2.00 Å
O ×1 at 0.1828 0.2422 0.9345; neighbours 2 V at 1.68–2.06 Å, 1 Mg at 2.14 Å
O ×1 at 0.1530 0.2875 0.3009; neighbours 2 V at 1.63–2.56 Å, 1 Mg at 2.02 Å
O ×1 at 0.8372 0.7321 0.6667; neighbours 2 V at 1.64–1.97 Å
O ×1 at 0.6844 0.7930 0.3593; neighbours 2 V at 1.75–1.94 Å, 1 Mg at 2.03 Å
O ×1 at 0.7264 0.2679 0.1171; neighbours 2 V at 1.83–1.91 Å, 1 Mg at 1.96 Å
O ×1 at 0.3376 0.7595 0.5756; neighbours 2 V at 1.68–1.91 Å
F ×1 at 0.6605 0.2630 0.4259; neighbours 2 V at 1.89–2.11 Å
F ×1 at 0.6770 0.2606 0.8166; neighbours 2 V at 1.92–1.96 Å
F ×1 at 0.3012 0.2441 0.6237; neighbours 2 V at 1.96–2.00 Å
F ×1 at 0.7830 0.7784 0.0703; neighbours 1 Mg at 2.03 Å, 2 V at 2.03–2.17 Å
F ×1 at 0.2894 0.8056 0.1690; neighbours 2 V at 1.95–2.40 Å, 1 Mg at 2.04 Å
Volume 200.2 Å³ per formula unit, formation energy −46.31 eV per formula unit

---

Ca14GaAs11
Space group I4_1/acd (No. 142), 208 atoms in the conventional cell, origin choice 2
Cell: a = 15.575 Å, c = 21.076 Å
Ca ×32 at 0.9761 0.8776 0.9928; neighbours 6 As at 2.95–3.51 Å, 1 Ga at 3.44 Å, 9 Ca at 3.54–4.24 Å
Ca ×32 at 0.8201 0.0949 0.3433; neighbours 6 As at 2.97–3.57 Å, 9 Ca at 3.38–4.24 Å
Ca ×32 at 0.6768 0.7056 0.0791; neighbours 6 As at 2.99–3.06 Å, 9 Ca at 3.38–4.22 Å
Ca ×16 at 0.6480 0.0000 0.2500; neighbours 6 As at 2.90–3.20 Å, 8 Ca at 3.48–3.64 Å
Ga ×8 at 0.5000 0.2500 0.1250; neighbours 4 As at 2.54 Å, 4 Ca at 3.44 Å
As ×32 at 0.7749 0.1206 0.2032; neighbours 8 Ca at 2.90–3.57 Å
As ×32 at 0.4962 0.3861 0.1914; neighbours 1 Ga at 2.54 Å, 7 Ca at 2.95–3.51 Å
As ×8 at 0.5000 0.2500 0.3750; neighbours 8 Ca at 3.00–3.20 Å
As ×16 at 0.8663 0.8837 0.8750; neighbours 8 Ca at 3.00–3.20 Å
Volume 639.1 Å³ per formula unit, formation energy −33.37 eV per formula unit

---

PdPb
Space group P-1 (No. 2), 32 atoms in the conventional cell
Cell: a = 5.501 Å, b = 5.507 Å, c = 21.354 Å, α = 95.73 °, β = 95.80 °, γ = 99.59 °
Pd ×2 at 0.7652 0.5278 0.7081; neighbours 3 Pd at 2.80–2.97 Å, 7 Pb at 2.83–3.04 Å
Pd ×2 at 0.8808 0.6446 0.4579; neighbours 3 Pd at 2.80–2.97 Å, 7 Pb at 2.83–3.06 Å
Pd ×2 at 0.6436 0.4080 0.9549; neighbours 7 Pb at 2.79–3.29 Å, 3 Pd at 2.80–2.97 Å
Pd ×2 at 0.1952 0.9306 0.7052; neighbours 7 Pb at 2.79–3.30 Å, 3 Pd at 2.80–2.97 Å
Pd ×2 at 0.6877 0.9533 0.5451; neighbours 7 Pb at 2.79–3.34 Å, 3 Pd at 2.80–2.97 Å
Pd ×2 at 0.9990 0.2352 0.7923; neighbours 3 Pd at 2.80–2.97 Å, 7 Pb at 2.83–3.08 Å
Pd ×2 at 0.5686 0.8338 0.7954; neighbours 7 Pb at 2.79–3.33 Å, 3 Pd at 2.80–2.97 Å
Pd ×2 at 0.0754 0.8131 0.9581; neighbours 3 Pd at 2.80–2.97 Å, 7 Pb at 2.83–3.06 Å
Pb ×2 at 0.7647 0.5670 0.3214; neighbours 7 Pd at 2.79–3.33 Å, 5 Pb at 3.38–3.56 Å
Pb ×2 at 0.8842 0.6885 0.0736; neighbours 7 Pd at 2.83–2.90 Å, 4 Pb at 3.37–3.51 Å
Pb ×2 at 0.6979 0.0016 0.6776; neighbours 7 Pd at 2.81–2.88 Å, 4 Pb at 3.35–3.55 Å
Pb ×2 at 0.6474 0.4507 0.5715; neighbours 7 Pd at 2.79–3.34 Å, 5 Pb at 3.38–3.55 Å
Pb ×2 at 0.1849 0.8806 0.5724; neighbours 7 Pd at 2.81–2.88 Å, 4 Pb at 3.35–3.56 Å
Pb ×2 at 0.0676 0.7625 0.8236; neighbours 7 Pd at 2.83–2.89 Å, 4 Pb at 3.36–3.51 Å
Pb ×2 at 0.5279 0.3314 0.8200; neighbours 7 Pd at 2.79–3.30 Å, 5 Pb at 3.37–3.60 Å
Pb ×2 at 0.5796 0.8824 0.9300; neighbours 7 Pd at 2.79–3.29 Å, 5 Pb at 3.36–3.60 Å
Volume 39.4 Å³ per formula unit, formation energy −0.64 eV per formula unit

---

KMgBi
Space group P4/nmm (No. 129), 6 atoms in the conventional cell, origin choice 2
Cell: a = 4.845 Å, c = 8.303 Å
K ×2 at 0.2500 0.2500 0.3518; neighbours 5 Bi at 3.63–3.67 Å, 4 Mg at 3.79 Å, 8 K at 4.22–4.84 Å
Mg ×2 at 0.2500 0.7500 0.0000; neighbours 4 Bi at 2.97 Å, 4 Mg at 3.43 Å, 4 K at 3.79 Å
Bi ×2 at 0.2500 0.2500 0.7938; neighbours 4 Mg at 2.97 Å, 5 K at 3.63–3.67 Å
Volume 97.5 Å³ per formula unit, formation energy −1.82 eV per formula unit
Same arrangement of atoms: KMgAs, TbMnSi

---

Li3MnO2F
Space group Pnnm (No. 58), 28 atoms in the conventional cell
Cell: a = 8.583 Å, b = 9.813 Å, c = 3.492 Å
Li ×4 at 0.0838 0.8289 0.0000; neighbours 1 F at 1.84 Å, 3 O at 1.90–2.01 Å
Li ×4 at 0.1045 0.0806 0.5000; neighbours 2 F at 1.88 Å, 2 O at 1.95–2.16 Å
Li ×4 at 0.1614 0.6815 0.5000; neighbours 1 F at 1.83 Å, 3 O at 1.93–2.00 Å
Mn ×4 at 0.1339 0.4162 0.0000; neighbours 3 O at 1.93–2.07 Å
O ×4 at 0.0906 0.6238 0.0000; neighbours 3 Li at 1.93–2.01 Å, 2 Mn at 1.97–2.07 Å
O ×4 at 0.1441 0.8848 0.5000; neighbours 5 Li at 1.90–2.16 Å, 1 Mn at 1.93 Å
F ×4 at 0.1288 0.1496 0.0000; neighbours 4 Li at 1.83–1.88 Å
Volume 73.5 Å³ per formula unit, formation energy −15.96 eV per formula unit

---

EuCl3O6
Space group P-1 (No. 2), 20 atoms in the conventional cell
Cell: a = 4.558 Å, b = 7.550 Å, c = 11.415 Å, α = 85.06 °, β = 78.52 °, γ = 85.19 °
Eu ×2 at 0.9127 0.7484 0.0537; neighbours 7 O at 2.33–2.53 Å, 7 Cl at 3.01–3.59 Å
Cl ×2 at 0.7661 0.2699 0.7277; neighbours 2 O at 1.56–1.60 Å, 2 Eu at 3.12–3.57 Å
Cl ×2 at 0.0989 0.6427 0.7534; neighbours 1 O at 1.67 Å, 2 Eu at 3.51–3.53 Å
Cl ×2 at 0.5589 0.8600 0.8605; neighbours 1 O at 1.66 Å, 3 Eu at 3.01–3.59 Å
O ×2 at 0.9357 0.4373 0.1035; neighbours 1 Cl at 1.67 Å, 2 Eu at 2.33–2.37 Å
O ×2 at 0.7680 0.0549 0.0666; neighbours 1 Cl at 1.66 Å, 2 Eu at 2.33–2.36 Å
O ×2 at 0.5669 0.5659 0.4985; neighbours 1 O at 1.20 Å
O ×2 at 0.3774 0.9957 0.4888; neighbours 1 O at 1.20 Å
O ×2 at 0.3930 0.7140 0.1346; neighbours 1 Cl at 1.60 Å, 2 Eu at 2.39–2.53 Å
O ×2 at 0.8985 0.7766 0.2643; neighbours 1 Cl at 1.56 Å, 1 Eu at 2.42 Å
Volume 191.3 Å³ per formula unit, formation energy −8.19 eV per formula unit

---

Rb12LiCl4O4
Space group P1 (No. 1), 21 atoms in the conventional cell
Cell: a = 7.540 Å, b = 8.296 Å, c = 10.394 Å, α = 89.89 °, β = 89.34 °, γ = 83.26 °
Rb ×1 at 0.8734 0.4724 0.6839; neighbours 1 O at 2.67 Å, 2 Cl at 3.19–3.27 Å
Rb ×1 at 0.7841 0.1530 0.4637; neighbours 2 O at 2.79–2.91 Å, 3 Cl at 3.21–3.48 Å
Rb ×1 at 0.7751 0.1842 0.0333; neighbours 2 O at 2.87–2.90 Å, 3 Cl at 3.25–3.43 Å
Rb ×1 at 0.7232 0.6811 0.0476; neighbours 2 O at 2.77–2.99 Å, 3 Cl at 3.52–3.89 Å
Rb ×1 at 0.7028 0.7154 0.4098; neighbours 2 O at 2.78–2.91 Å, 2 Cl at 3.30–3.35 Å
Rb ×1 at 0.6006 0.9552 0.7549; neighbours 2 O at 2.73–2.83 Å, 2 Cl at 3.48–3.62 Å
Rb ×1 at 0.3649 0.0734 0.2466; neighbours 2 O at 2.73–2.83 Å, 2 Cl at 3.27–3.32 Å
Rb ×1 at 0.2592 0.2988 0.9586; neighbours 2 O at 2.68–2.95 Å, 3 Cl at 3.39–4.07 Å
Rb ×1 at 0.2915 0.2907 0.5429; neighbours 2 O at 2.79 Å, 3 Cl at 3.45–3.72 Å
Rb ×1 at 0.2140 0.8293 0.9558; neighbours 1 O at 2.61 Å, 3 Cl at 3.35–3.48 Å
Rb ×1 at 0.2214 0.8266 0.5621; neighbours 1 O at 2.60 Å, 3 Cl at 3.29–3.92 Å
Rb ×1 at 0.1831 0.5840 0.2651; neighbours 2 O at 2.63–2.75 Å, 2 Cl at 3.08–3.11 Å
Li ×1 at 0.9122 0.3970 0.2701; neighbours 2 O at 1.81–1.85 Å, 1 Cl at 2.63 Å
Cl ×1 at 0.0125 0.1048 0.7522; neighbours 8 Rb at 3.19–3.49 Å
Cl ×1 at 0.4492 0.5569 0.7566; neighbours 7 Rb at 3.27–3.89 Å
Cl ×1 at 0.5633 0.4020 0.2621; neighbours 1 Li at 2.63 Å, 8 Rb at 3.08–4.07 Å
Cl ×1 at 0.9731 0.9283 0.2379; neighbours 8 Rb at 3.11–3.92 Å
O ×1 at 0.9880 0.4320 0.1076; neighbours 1 Li at 1.81 Å, 4 Rb at 2.63–2.87 Å
O ×1 at 0.9735 0.4379 0.4377; neighbours 1 Li at 1.85 Å, 5 Rb at 2.67–2.91 Å
O ×1 at 0.4835 0.9890 0.0042; neighbours 6 Rb at 2.61–2.99 Å
O ×1 at 0.4848 0.9881 0.4975; neighbours 6 Rb at 2.60–2.83 Å
Volume 645.7 Å³ per formula unit, formation energy −31.03 eV per formula unit

---

Na2Y3Nb5Si6S6O48
Space group P1 (No. 1), 210 atoms in the conventional cell
Cell: a = 8.829 Å, b = 15.269 Å, c = 22.940 Å, α = 90.26 °, β = 90.34 °, γ = 90.09 °
Na: neighbours 4 to 6 O at 2.27–2.93 Å
Y: neighbours 6 O at 2.06–2.43 Å
Nb: neighbours 6 O at 1.80–2.35 Å
Si: neighbours 4 O at 1.55–1.72 Å
S: neighbours 4 O at 1.43–1.52 Å
O: neighbours 0 to 1 Si at 1.55–1.72 Å, 0 to 1 Y at 2.06–2.43 Å, 0 to 1 Na at 2.27–2.93 Å, 0 to 1 S at 1.43–1.52 Å, 0 to 1 Nb at 1.80–2.35 Å
Volume 1030.8 Å³ per formula unit, formation energy −178.93 eV per formula unit